Relaxed crystal structures (computed, machine-learned potential, ±0.04 eV/atom)

### BaNpP2O8
Space group C2/c (No. 15), 48 atoms in the conventional cell
Cell: a = 12.579 Å, b = 5.353 Å, c = 9.397 Å, β = 102.19 °
Ba ×4 at 0.7500 0.7500 0.0000
Np ×4 at 0.5000 0.6779 0.2500
P ×8 at 0.5897 0.2356 0.1101
O ×8 at 0.6534 0.4440 0.2050
O ×8 at 0.6089 0.9785 0.1824
O ×8 at 0.9704 0.8154 0.0908
O ×8 at 0.6243 0.2198 0.9629
Volume 154.6 Å³ per formula unit, formation energy -3.168 eV/atom

### BaSrNbSbO6
Space group F-43m (No. 216), 40 atoms in the conventional cell
Cell: a = 8.415 Å
Ba ×4 at 0.7500 0.7500 0.7500
Sr ×4 at 0.7500 0.7500 0.2500
Nb ×4 at 0.0000 0.0000 0.0000
Sb ×4 at 0.5000 0.0000 0.0000
O ×24 at 0.7349 0.5000 0.0000
Volume 149.0 Å³ per formula unit, formation energy -2.643 eV/atom
Same arrangement of atoms: BaCaFeWO6, SrNdFeHfO6, KLaFeSnO6, KSmHfZrO6

### Li3Cr2P5O18
Space group P-1 (No. 2), 56 atoms in the conventional cell
Cell: a = 6.323 Å, b = 9.348 Å, c = 10.098 Å, α = 95.20 °, β = 93.00 °, γ = 91.51 °
Li ×2 at 0.0079 0.0384 0.8704
Li ×2 at 0.8663 0.7681 0.3286
Li ×2 at 0.4711 0.6942 0.3795
Cr ×2 at 0.3160 0.7822 0.9542
Cr ×2 at 0.7679 0.6429 0.5960
P ×2 at 0.2722 0.5930 0.6449
P ×2 at 0.1696 0.5735 0.1698
P ×2 at 0.8222 0.7332 0.9025
P ×2 at 0.7663 0.9700 0.5953
P ×2 at 0.4757 0.0484 0.7961
O ×2 at 0.3791 0.2317 0.0348
O ×2 at 0.5634 0.9489 0.6733
O ×2 at 0.3309 0.9268 0.1066
O ×2 at 0.0442 0.9681 0.3212
O ×2 at 0.6944 0.0484 0.1550
O ×2 at 0.7371 0.1019 0.5138
O ×2 at 0.3985 0.1794 0.7389
O ×2 at 0.2157 0.1721 0.4867
O ×2 at 0.9940 0.1692 0.0385
O ×2 at 0.2011 0.2481 0.2479
O ×2 at 0.0194 0.3411 0.8059
O ×2 at 0.8988 0.5782 0.9122
O ×2 at 0.6746 0.3636 0.9184
O ×2 at 0.9407 0.3592 0.4201
O ×2 at 0.5368 0.3402 0.4221
O ×2 at 0.2733 0.4305 0.5961
O ×2 at 0.7246 0.4710 0.6963
O ×2 at 0.2856 0.6346 0.7922
Volume 296.7 Å³ per formula unit, formation energy -2.341 eV/atom

### CaMnO3
Space group Pm-3m (No. 221), 5 atoms in the conventional cell
Cell: a = 3.724 Å
Ca ×1 at 0.5000 0.5000 0.5000
Mn ×1 at 0.0000 0.0000 0.0000
O ×3 at 0.5000 0.0000 0.0000
Volume 51.6 Å³ per formula unit, formation energy -2.479 eV/atom
Same arrangement of atoms: BePaO3, Sr3AsN, RbAuBr3, LaTiO3